Crystal structures (calculated, machine-learned potential, ±5 kJ/mol per atom)

### CsMg14CrO16
Space group Pm (No. 6), 32 atoms in the conventional cell
Cell: a = 8.159 Å, b = 4.042 Å, c = 10.901 Å, β = 90.89 °
Cs ×1 at 0.0132 0.5000 0.0715; neighbours 9 O at 2.66–3.91 Å
Mg ×1 at 0.5015 0.5000 0.0049; neighbours 4 O at 1.94–2.09 Å
Mg ×1 at 0.4989 0.5000 0.5069; neighbours 6 O at 2.02–2.30 Å
Mg ×1 at 0.0048 0.0000 0.7322; neighbours 6 O at 1.97–2.36 Å
Mg ×1 at 0.9948 0.0000 0.3262; neighbours 5 O at 2.00–2.07 Å
Mg ×1 at 0.5020 0.0000 0.6960; neighbours 5 O at 2.01 Å
Mg ×1 at 0.4919 0.0000 0.2458; neighbours 5 O at 2.09–2.20 Å
Mg ×1 at 0.2561 0.0000 0.9210; neighbours 5 O at 2.03–2.34 Å
Mg ×1 at 0.2544 0.0000 0.5158; neighbours 6 O at 2.00–2.29 Å
Mg ×1 at 0.7646 0.0000 0.9163; neighbours 4 O at 1.98–2.11 Å
Mg ×1 at 0.7427 0.0000 0.5141; neighbours 6 O at 1.99–2.29 Å
Mg ×1 at 0.2606 0.5000 0.7331; neighbours 6 O at 2.01–2.44 Å
Mg ×1 at 0.2509 0.5000 0.3215; neighbours 5 O at 2.01–2.10 Å
Mg ×1 at 0.7449 0.5000 0.7344; neighbours 6 O at 2.02–2.46 Å
Mg ×1 at 0.7391 0.5000 0.3192; neighbours 5 O at 2.01–2.09 Å
Cr ×1 at 0.9983 0.5000 0.5193; neighbours 6 O at 1.92–2.02 Å
O ×1 at 0.2936 0.5000 0.9158; neighbours 4 Mg at 1.94–2.05 Å, 1 Cs at 2.87 Å
O ×1 at 0.2426 0.5000 0.5096; neighbours 1 Cr at 2.00 Å, 5 Mg at 2.02–2.44 Å
O ×1 at 0.7143 0.5000 0.9227; neighbours 4 Mg at 1.97–2.07 Å, 1 Cs at 2.91 Å
O ×1 at 0.7542 0.5000 0.5086; neighbours 1 Cr at 1.99 Å, 5 Mg at 2.02–2.46 Å
O ×1 at 0.2578 0.0000 0.7187; neighbours 6 Mg at 2.01–2.21 Å
O ×1 at 0.2381 0.0000 0.3059; neighbours 5 Mg at 2.00–2.29 Å, 2 Cs at 3.72 Å
O ×1 at 0.7477 0.0000 0.7226; neighbours 6 Mg at 2.02–2.27 Å
O ×1 at 0.7507 0.0000 0.3039; neighbours 5 Mg at 2.00–2.29 Å, 2 Cs at 3.91 Å
O ×1 at 0.0075 0.0000 0.9133; neighbours 3 Mg at 1.97–2.03 Å, 2 Cs at 2.66 Å
O ×1 at 0.9980 0.0000 0.5160; neighbours 2 Cr at 2.02 Å, 4 Mg at 2.07–2.36 Å
O ×1 at 0.4850 0.0000 0.0535; neighbours 4 Mg at 2.09–2.34 Å
O ×1 at 0.4990 0.0000 0.5116; neighbours 5 Mg at 1.99–2.02 Å
O ×1 at 0.0010 0.5000 0.6956; neighbours 1 Cr at 1.92 Å, 4 Mg at 2.06–2.15 Å
O ×1 at 0.9948 0.5000 0.3348; neighbours 1 Cr at 2.01 Å, 4 Mg at 2.02–2.10 Å, 1 Cs at 2.88 Å
O ×1 at 0.5031 0.5000 0.6933; neighbours 5 Mg at 2.02–2.03 Å
O ×1 at 0.4942 0.5000 0.2959; neighbours 5 Mg at 2.01–2.30 Å
Volume 359.5 Å³ per formula unit, formation energy -8637 kJ/mol

---

### AgCrZrS4
Space group P1 (No. 1), 28 atoms in the conventional cell
Cell: a = 6.117 Å, b = 7.154 Å, c = 13.475 Å, α = 75.00 °, β = 89.44 °, γ = 90.00 °
Zr ×1 at 0.0014 0.2701 0.2482; neighbours 6 S at 2.49–2.60 Å
Zr ×1 at 0.5016 0.4960 0.7517; neighbours 6 S at 2.52–2.55 Å
Zr ×1 at 0.4997 0.9964 0.7517; neighbours 6 S at 2.54–2.56 Å
Zr ×1 at 0.4988 0.9857 0.2467; neighbours 6 S at 2.49–2.64 Å
Cr ×1 at 0.9999 0.2472 0.7521; neighbours 6 S at 2.41–2.45 Å
Cr ×1 at 0.9997 0.7521 0.2473; neighbours 6 S at 2.41–2.45 Å
Cr ×1 at 0.9993 0.7455 0.7505; neighbours 6 S at 2.41–2.45 Å
Cr ×1 at 0.5007 0.5021 0.2487; neighbours 6 S at 2.40–2.43 Å
Ag ×1 at 0.5915 0.9751 0.0004; neighbours 4 S at 2.55–2.68 Å
Ag ×1 at 0.4059 0.0248 0.5020; neighbours 4 S at 2.52–2.71 Å
Ag ×1 at 0.9270 0.5387 0.4976; neighbours 4 S at 2.48–2.68 Å
Ag ×1 at 0.0678 0.4722 0.0081; neighbours 4 S at 2.52–2.66 Å
S ×1 at 0.1552 0.5495 0.6475; neighbours 2 Cr at 2.41–2.44 Å, 1 Ag at 2.48 Å, 1 Zr at 2.53 Å
S ×1 at 0.1776 0.4637 0.3544; neighbours 2 Cr at 2.40–2.45 Å, 1 Zr at 2.49 Å, 1 Ag at 2.61 Å
S ×1 at 0.8504 0.9457 0.8560; neighbours 2 Cr at 2.42 Å, 1 Ag at 2.55 Å, 1 Zr at 2.55 Å
S ×1 at 0.8503 0.0492 0.1384; neighbours 1 Cr at 2.43 Å, 2 Zr at 2.56–2.60 Å, 1 Ag at 2.61 Å
S ×1 at 0.8459 0.4426 0.8565; neighbours 2 Cr at 2.41–2.45 Å, 1 Ag at 2.52 Å, 1 Zr at 2.52 Å
S ×1 at 0.8230 0.5742 0.1415; neighbours 2 Cr at 2.41 Å, 1 Zr at 2.53 Å, 1 Ag at 2.58 Å
S ×1 at 0.1489 0.0470 0.6461; neighbours 2 Cr at 2.42–2.44 Å, 1 Ag at 2.52 Å, 1 Zr at 2.56 Å
S ×1 at 0.1526 0.9430 0.3574; neighbours 1 Cr at 2.45 Å, 2 Zr at 2.55–2.60 Å, 1 Ag at 2.68 Å
S ×1 at 0.3196 0.1939 0.8633; neighbours 1 Cr at 2.45 Å, 2 Zr at 2.54–2.56 Å, 1 Ag at 2.68 Å
S ×1 at 0.3251 0.7849 0.1409; neighbours 2 Cr at 2.42 Å, 1 Zr at 2.51 Å, 1 Ag at 2.59 Å
S ×1 at 0.6790 0.7991 0.6393; neighbours 1 Cr at 2.45 Å, 2 Zr at 2.54–2.56 Å, 1 Ag at 2.71 Å
S ×1 at 0.6558 0.2091 0.3573; neighbours 1 Cr at 2.42 Å, 2 Zr at 2.54–2.64 Å, 1 Ag at 2.55 Å
S ×1 at 0.6789 0.2997 0.6406; neighbours 1 Cr at 2.45 Å, 2 Zr at 2.54 Å, 1 Ag at 2.68 Å
S ×1 at 0.6718 0.6866 0.3542; neighbours 2 Cr at 2.42 Å, 1 Zr at 2.49 Å, 1 Ag at 2.51 Å
S ×1 at 0.3201 0.6930 0.8621; neighbours 1 Cr at 2.45 Å, 2 Zr at 2.54 Å, 1 Ag at 2.66 Å
S ×1 at 0.3524 0.3130 0.1391; neighbours 1 Cr at 2.43 Å, 1 Ag at 2.54 Å, 2 Zr at 2.56–2.58 Å
Volume 142.4 Å³ per formula unit, formation energy -739 kJ/mol

---

### BeC2
Space group Pn-3m (No. 224), 12 atoms in the conventional cell, origin choice 2
Cell: a = 5.885 Å
Be ×4 at 0.5000 0.5000 0.5000; neighbours 2 C at 1.63 Å
C ×8 at 0.3405 0.3405 0.3405; neighbours 3 C at 1.51 Å, 1 Be at 1.63 Å
Volume 51.0 Å³ per formula unit, formation energy 299 kJ/mol

---

### V9O13
Space group C2/m (No. 12), 44 atoms in the conventional cell
Cell: a = 9.863 Å, b = 2.889 Å, c = 17.059 Å, β = 99.10 °
V ×2 at 0.0000 0.5000 0.0000; neighbours 6 O at 2.07–2.14 Å
V ×4 at 0.6479 0.0000 0.5432; neighbours 6 O at 1.95–2.11 Å
V ×4 at 0.7401 0.0000 0.9176; neighbours 6 O at 1.96–2.11 Å
V ×4 at 0.9368 0.0000 0.6233; neighbours 6 O at 1.89–2.29 Å
V ×4 at 0.9655 0.0000 0.8218; neighbours 5 O at 1.65–2.09 Å
O ×2 at 0.5000 0.5000 0.5000; neighbours 6 V at 2.10–2.29 Å
O ×4 at 0.8859 0.0000 0.7295; neighbours 2 V at 1.65–1.95 Å
O ×4 at 0.7960 0.5000 0.5713; neighbours 5 V at 2.06–2.11 Å
O ×4 at 0.0615 0.5000 0.6384; neighbours 3 V at 1.89–1.95 Å
O ×4 at 0.0939 0.5000 0.8256; neighbours 3 V at 1.92–1.96 Å
O ×4 at 0.8753 0.5000 0.8855; neighbours 5 V at 2.09–2.14 Å
O ×4 at 0.1336 0.0000 0.9701; neighbours 5 V at 2.07–2.11 Å
Volume 240.0 Å³ per formula unit, formation energy -4937 kJ/mol

---

### Mg14LaMo
Space group P-6m2 (No. 187), 16 atoms in the conventional cell
Cell: a = 6.461 Å, c = 10.151 Å
La ×1 at 0.6667 0.3333 0.0000; neighbours 12 Mg at 3.23–3.29 Å
Mg ×3 at 0.6852 0.8426 0.0000; neighbours 10 Mg at 3.05–3.41 Å, 2 La at 3.23 Å
Mg ×3 at 0.6586 0.8293 0.5000; neighbours 10 Mg at 3.02–3.31 Å, 2 Mo at 3.23 Å
Mg ×6 at 0.8289 0.1711 0.2700; neighbours 1 Mo at 2.96 Å, 10 Mg at 3.02–3.32 Å, 1 La at 3.29 Å
Mg ×2 at 0.3333 0.6667 0.2329; neighbours 12 Mg at 3.08–3.27 Å
Mo ×1 at 0.6667 0.3333 0.5000; neighbours 12 Mg at 2.96–3.23 Å
Volume 367.0 Å³ per formula unit, formation energy 223 kJ/mol
Same arrangement of atoms: Mg14ZrZn, CaMg14Ga, Mg14CeCu, Mg14CdBi

---

### Mn3Si2N6
Space group P2_1 (No. 4), 66 atoms in the conventional cell
Cell: a = 9.861 Å, b = 7.029 Å, c = 10.013 Å, β = 90.23 °
Mn ×2 at 0.5119 0.9973 0.4969; neighbours 5 N at 2.04–2.23 Å
Mn ×2 at 0.9814 0.9497 0.4987; neighbours 5 N at 1.91–2.01 Å
Mn ×2 at 0.9909 0.9968 0.9985; neighbours 5 N at 2.04–2.19 Å
Mn ×2 at 0.5141 0.0589 0.9975; neighbours 5 N at 1.89–1.98 Å
Mn ×2 at 0.7513 0.4977 0.7420; neighbours 6 N at 1.93–2.73 Å, 1 Mn at 2.79 Å
Mn ×2 at 0.7531 0.0023 0.2444; neighbours 4 N at 1.99–2.05 Å
Mn ×2 at 0.2477 0.5013 0.2549; neighbours 6 N at 1.88–2.14 Å, 2 Mn at 2.73–2.78 Å
Mn ×2 at 0.0312 0.2485 0.2352; neighbours 6 N at 2.02–2.51 Å, 2 Mn at 2.78 Å
Mn ×2 at 0.4683 0.7344 0.2665; neighbours 6 N at 2.03–2.50 Å, 1 Mn at 2.73 Å
Si ×2 at 0.2414 0.2275 0.5301; neighbours 4 N at 1.68–1.75 Å
Si ×2 at 0.2188 0.7704 0.5090; neighbours 4 N at 1.70–1.74 Å
Si ×2 at 0.2619 0.7749 0.9808; neighbours 4 N at 1.67–1.76 Å
Si ×2 at 0.2750 0.2305 0.0028; neighbours 4 N at 1.69–1.74 Å
Si ×2 at 0.5341 0.2295 0.2773; neighbours 4 N at 1.74–1.75 Å
Si ×2 at 0.9677 0.7658 0.2174; neighbours 4 N at 1.73–1.75 Å
N ×2 at 0.4550 0.4466 0.3047; neighbours 1 Si at 1.74 Å, 3 Mn at 2.04–2.14 Å
N ×2 at 0.0435 0.5458 0.1993; neighbours 1 Si at 1.73 Å, 3 Mn at 2.04–2.12 Å
N ×2 at 0.4376 0.0267 0.3053; neighbours 1 Si at 1.74 Å, 3 Mn at 1.93–2.11 Å
N ×2 at 0.0648 0.9688 0.1920; neighbours 1 Si at 1.74 Å, 3 Mn at 1.94–2.08 Å
N ×2 at 0.6645 0.1706 0.3869; neighbours 2 Si at 1.70–1.74 Å, 2 Mn at 2.05–2.23 Å
N ×2 at 0.8701 0.8300 0.3549; neighbours 2 Si at 1.74 Å, 2 Mn at 1.99 Å
N ×2 at 0.8396 0.8278 0.1047; neighbours 2 Si at 1.70–1.75 Å, 2 Mn at 2.05–2.19 Å
N ×2 at 0.6308 0.1684 0.1371; neighbours 2 Si at 1.75 Å, 2 Mn at 1.96–1.99 Å
N ×2 at 0.9401 0.2039 0.4329; neighbours 1 Si at 1.74 Å, 3 Mn at 1.95–2.20 Å
N ×2 at 0.5864 0.7417 0.4330; neighbours 1 Si at 1.74 Å, 3 Mn at 2.03–2.09 Å
N ×2 at 0.5668 0.8080 0.0425; neighbours 1 Si at 1.72 Å, 3 Mn at 1.89–2.50 Å
N ×2 at 0.9078 0.2487 0.0570; neighbours 1 Si at 1.72 Å, 3 Mn at 2.04–2.16 Å
N ×2 at 0.7367 0.2413 0.6556; neighbours 1 Si at 1.72 Å, 3 Mn at 1.92–2.17 Å
N ×2 at 0.8164 0.8849 0.5880; neighbours 1 Si at 1.72 Å, 3 Mn at 1.88–2.51 Å
N ×2 at 0.7760 0.7566 0.8326; neighbours 1 Si at 1.74 Å, 3 Mn at 1.94–2.05 Å
N ×2 at 0.6672 0.1394 0.8907; neighbours 1 Si at 1.75 Å, 3 Mn at 1.94–2.17 Å
N ×2 at 0.8187 0.5077 0.4971; neighbours 2 Si at 1.68–1.71 Å, 2 Mn at 2.01–2.54 Å
N ×2 at 0.6819 0.4979 0.0055; neighbours 2 Si at 1.67–1.69 Å, 2 Mn at 1.98–2.73 Å
Volume 115.7 Å³ per formula unit, formation energy -478 kJ/mol

* * *

Crystal structures (±1.2 kcal/mol per atom)

CrCl3O6
Space group P1 (No. 1), 20 atoms in the conventional cell
Cell: a = 6.528 Å, b = 7.044 Å, c = 9.171 Å, α = 82.99 °, β = 70.18 °, γ = 68.73 °
Cr ×1 at 0.1769 0.9679 0.9331
Cr ×1 at 0.5116 0.5148 0.0572
Cl ×1 at 0.6012 0.8927 0.2217
Cl ×1 at 0.0364 0.8460 0.4928
Cl ×1 at 0.6781 0.5892 0.2391
Cl ×1 at 0.3854 0.0569 0.6604
Cl ×1 at 0.9059 0.1445 0.5338
Cl ×1 at 0.2642 0.3598 0.6782
O ×1 at 0.6422 0.4550 0.8487
O ×1 at 0.4822 0.7724 0.9401
O ×1 at 0.0665 0.1614 0.1631
O ×1 at 0.2238 0.5524 0.2080
O ×1 at 0.5219 0.2690 0.1725
O ×1 at 0.8911 0.8913 0.8600
O ×1 at 0.1632 0.2125 0.0099
O ×1 at 0.5980 0.6578 0.7929
O ×1 at 0.0707 0.9650 0.1490
O ×1 at 0.1011 0.7570 0.8708
O ×1 at 0.2925 0.3580 0.2721
O ×1 at 0.8869 0.0765 0.8966
Volume 184.8 Å³ per formula unit, formation energy -43 kcal/mol

TmCu5Sn
Space group Pnma (No. 62), 28 atoms in the conventional cell
Cell: a = 8.128 Å, b = 4.936 Å, c = 10.477 Å
Tm ×4 at 0.7505 0.7500 0.0625
Cu ×4 at 0.8170 0.7500 0.7421
Cu ×8 at 0.5704 0.4983 0.8117
Cu ×4 at 0.9159 0.7500 0.5167
Cu ×4 at 0.5583 0.7500 0.5995
Sn ×4 at 0.6372 0.7500 0.3599
Volume 105.1 Å³ per formula unit, formation energy -48 kcal/mol

Na3NdB2O6
Space group P2_1/c (No. 14), 48 atoms in the conventional cell
Cell: a = 6.576 Å, b = 8.710 Å, c = 12.026 Å, β = 122.70 °
Na ×4 at 0.4207 0.8145 0.3951
Na ×4 at 0.4159 0.5610 0.6100
Na ×4 at 0.8262 0.7324 0.3441
Nd ×4 at 0.0144 0.1154 0.3556
B ×4 at 0.8662 0.5666 0.6240
B ×4 at 0.5834 0.1007 0.3624
O ×4 at 0.6245 0.2158 0.2981
O ×4 at 0.3867 0.1037 0.3721
O ×4 at 0.8147 0.6518 0.5160
O ×4 at 0.2083 0.9173 0.8841
O ×4 at 0.0092 0.1351 0.7517
O ×4 at 0.7484 0.5206 0.9129
Volume 144.9 Å³ per formula unit, formation energy -763 kcal/mol

BNO2F4
Space group P2_1/c (No. 14), 32 atoms in the conventional cell
Cell: a = 6.504 Å, b = 6.811 Å, c = 9.072 Å, β = 104.32 °
B ×4 at 0.2557 0.1889 0.5033
N ×4 at 0.2427 0.7620 0.2422
O ×4 at 0.6616 0.3280 0.3314
O ×4 at 0.8533 0.1963 0.1843
F ×4 at 0.7646 0.9371 0.3796
F ×4 at 0.5605 0.8010 0.9483
F ×4 at 0.7332 0.5796 0.1248
F ×4 at 0.0804 0.3138 0.4656
Volume 97.4 Å³ per formula unit, formation energy -344 kcal/mol